## Crystal structure (calculated, machine-learned potential, ±0.03 eV/atom)

Na10La2Nb6Si11SO48
Space group P1 (No. 1), 234 atoms in the conventional cell
Cell: a = 8.955 Å, b = 15.590 Å, c = 22.260 Å, α = 89.83 °, β = 89.69 °, γ = 89.75 °
Na: neighbours 4 to 8 O at 2.27–3.05 Å
La: neighbours 6 to 7 O at 2.23–3.41 Å
Nb: neighbours 6 O at 1.84–2.36 Å
Si: neighbours 4 O at 1.57–1.71 Å
S: neighbours 4 O at 1.44–1.49 Å
O: neighbours 0 to 1 S at 1.44–1.49 Å, 0 to 1 Nb at 1.84–2.36 Å, 0 to 1 La at 2.23–3.41 Å, 0 to 1 Si at 1.57–1.71 Å, 0 to 3 Na at 2.27–3.05 Å
Volume 1035.8 Å³ per formula unit, formation energy -2.839 eV/atom


## Crystal structure (±0.03 eV per atom)

Li5La3Nb2O12
Space group P1 (No. 1), 88 atoms in the conventional cell
Cell: a = 11.002 Å, b = 11.012 Å, c = 11.017 Å, α = 109.51 °, β = 109.62 °, γ = 109.07 °
Li: neighbours 4 to 5 O at 1.80–2.42 Å
La: neighbours 8 O at 2.39–2.78 Å
Nb: neighbours 6 O at 1.92–2.10 Å
O: neighbours 1 to 3 Li at 1.80–2.42 Å, 1 Nb at 1.92–2.10 Å, 2 La at 2.39–2.78 Å
Volume 257.5 Å³ per formula unit, formation energy -67.38 eV per formula unit